## Crystal structures (computed, ±0.7 kcal/mol per atom)

### Ti2Te3
Space group P-1 (No. 2), 20 atoms in the conventional cell
Cell: a = 7.419 Å, b = 7.802 Å, c = 9.152 Å, α = 90.66 °, β = 104.54 °, γ = 106.08 °
Ti ×2 at 0.5071 0.2420 0.0168
Ti ×2 at 0.8498 0.5620 0.3518
Ti ×2 at 0.1587 0.8864 0.6646
Ti ×2 at 0.8318 0.8362 0.8376
Te ×2 at 0.4376 0.9753 0.2049
Te ×2 at 0.7550 0.3129 0.5400
Te ×2 at 0.0947 0.6402 0.8727
Te ×2 at 0.5497 0.5067 0.7986
Te ×2 at 0.8868 0.8388 0.1498
Te ×2 at 0.2319 0.1821 0.4769
Volume 122.7 Å³ per formula unit, formation energy -99 kcal/mol

### TiTe2
Space group P-3m1 (No. 164), 3 atoms in the conventional cell
Cell: a = 3.738 Å, c = 6.522 Å
Ti ×1 at 0.0000 0.0000 0.0000
Te ×2 at 0.6667 0.3333 0.7364
Volume 78.9 Å³ per formula unit, formation energy -55 kcal/mol
Same arrangement of atoms: HfTe2

### Ti5Te4
Space group I4/m (No. 87), 18 atoms in the conventional cell
Cell: a = 10.124 Å, c = 3.727 Å
Ti ×2 at 0.0000 0.0000 0.0000
Ti ×8 at 0.8750 0.8126 0.5000
Te ×8 at 0.7803 0.5564 0.5000
Volume 191.0 Å³ per formula unit, formation energy -167 kcal/mol
Same arrangement of atoms: Hf5Te4, Ta5Sb4, Nb5Sb4, Nb5Te4

### TiTe
Space group P6_3/mmc (No. 194), 4 atoms in the conventional cell
Cell: a = 3.712 Å, c = 7.126 Å
Ti ×2 at 0.0000 0.0000 0.5000
Te ×2 at 0.6667 0.3333 0.2500
Volume 42.5 Å³ per formula unit, formation energy -35 kcal/mol
Same arrangement of atoms: MoN